# Tellurides of Sm (calculated, ±0.03 eV per atom of the compound)

compound,Te per Sm,formation energy per Sm (eV),formation energy per Te (eV)
SmTe,1.00,-3.78,-3.78
Sm3Te4,1.33,-4.13,-3.09
Sm2Te3,1.50,-4.20,-2.80
SmTe2,2.00,-4.36,-2.18
Sm2Te5,2.50,-4.44,-1.78
SmTe3,3.00,-4.52,-1.51

3 SmTe + Te -> Sm3Te4: -1.02 ± 0.3 eV, or -1.02 per Te
Sm2Te3 + Te -> 2 SmTe2: -0.31 ± 0.2 eV, or -0.31 per Te
Sm2Te5 + Te -> 2 SmTe3: -0.16 ± 0.3 eV, or -0.16 per Te

* * *

# Lowest-energy products of mixtures of solids, 0 K

Sm2Te3 + 3 Ba → 2 Sm + 3 BaTe
Formation energies (kcal/mol): Sm2Te3 -194; Ba 0; Sm 0; BaTe -97.
ΔE = 2×(0) + 3×(-97) − 1×(-194) − 3×(0) = -97 ± 7 kcal/mol

CaBr2 + Ba → Ca + BaBr2
Formation energies (kcal/mol): CaBr2 -161; Ba 0; Ca 0; BaBr2 -179.
ΔE = 1×(0) + 1×(-179) − 1×(-161) − 1×(0) = -18 ± 1.8 kcal/mol

SiS2 + H2S: no products of lower energy found

EuCl3 + Ir: no products of lower energy found

2 Gd2S3 + 3 Hf → 4 GdS + Hf2S + HfS
Formation energies (kcal/mol): Gd2S3 -276; Hf 0; GdS -106; Hf2S -84; HfS -80.
ΔE = 4×(-106) + 1×(-84) + 1×(-80) − 2×(-276) − 3×(0) = -36 ± 10 kcal/mol

PtSe2 + 4 Li → Pt + 2 Li2Se
Formation energies (kcal/mol): PtSe2 -27.1; Li 0.0; Pt 0.0; Li2Se -100.5.
ΔE = 1×(0.0) + 2×(-100.5) − 1×(-27.1) − 4×(0.0) ≈ -174 ± 6 kcal/mol

PdF2 + Pb → Pd + PbF2
Formation energies (kcal/mol): PdF2 -86.2; Pb 0.0; Pd 0.0; PbF2 -160.6.
ΔE = 1×(0.0) + 1×(-160.6) − 1×(-86.2) − 1×(0.0) ≈ -74 ± 1.8 kcal/mol

CaO + Ce2O3: no products of lower energy found

* * *

# Polymorphs of Sm2SiTeO4 (±1.2 kcal/mol)

A) P2_1/c, 131.3 Å³ per formula unit, relative energy 2.4 kcal/mol; a = 9.707 Å, b = 6.330 Å, c = 8.579 Å, β = 95.0 °
   Sm (0.152, 0.697, 0.164): 4 O at 2.46–2.49 Å, 4 Te at 3.13–3.35 Å
   Sm (0.607, 0.848, 0.694): 8 O at 2.31–3.01 Å, 2 Te at 3.24–4.19 Å
   Si (0.626, 0.191, 0.056): 4 O at 1.61–1.64 Å
   Te (0.093, 0.286, 0.615): 6 Sm at 3.13–4.19 Å
   O (0.750, 0.136, 0.590): 1 Si at 1.64 Å, 3 Sm at 2.47–2.50 Å
   O (0.659, 0.492, 0.684): 1 Si at 1.61 Å, 3 Sm at 2.31–3.01 Å
   O (0.625, 0.134, 0.873): 1 Si at 1.62 Å, 3 Sm at 2.37–2.65 Å
   O (0.521, 0.806, 0.422): 1 Si at 1.63 Å, 3 Sm at 2.40–2.67 Å
B) Pbcm, 121.6 Å³ per formula unit, relative energy 0.0 kcal/mol; a = 6.207 Å, b = 7.086 Å, c = 11.055 Å
   Sm (0.890, 0.750, 0.000): 6 O at 2.45–2.48 Å, 4 Te at 3.28–3.62 Å
   Sm (0.387, 0.964, 0.250): 6 O at 2.43–2.58 Å, 3 Te at 3.12–3.31 Å
   Si (0.612, 0.250, 0.500): 4 O at 1.63–1.64 Å
   Te (0.097, 0.581, 0.250): 7 Sm at 3.12–3.62 Å
   O (0.770, 0.075, 0.965): 1 Si at 1.63 Å, 3 Sm at 2.45–2.58 Å
   O (0.552, 0.767, 0.884): 1 Si at 1.64 Å, 3 Sm at 2.43–2.47 Å

* * *

# Crystal structures (±0.05 eV per atom)

Sm2MnTe5Cl2O13
Space group P2_1/c (No. 14), 92 atoms in the conventional cell
Cell: a = 15.122 Å, b = 5.556 Å, c = 20.363 Å, β = 121.63 °
Sm ×4 at 0.7263 0.2414 0.2775; neighbours 9 O at 2.36–3.27 Å
Sm ×4 at 0.0950 0.2309 0.0753; neighbours 8 O at 2.35–2.60 Å
Mn ×4 at 0.4421 0.1708 0.8501; neighbours 6 O at 2.12–2.27 Å
Te ×4 at 0.9711 0.6812 0.1145; neighbours 3 O at 1.87–1.95 Å
Te ×4 at 0.5983 0.3347 0.0566; neighbours 4 O at 1.84–2.13 Å
Te ×4 at 0.5558 0.6118 0.8246; neighbours 3 O at 1.88–1.98 Å
Te ×4 at 0.1841 0.1926 0.2911; neighbours 3 O at 1.86–1.93 Å
Te ×4 at 0.7615 0.3025 0.9594; neighbours 4 O at 1.87–2.31 Å
Cl ×4 at 0.7367 0.7481 0.5314
Cl ×4 at 0.9277 0.2495 0.6809
O ×4 at 0.0237 0.4195 0.4489; neighbours 1 Te at 1.88 Å, 2 Sm at 2.35 Å
O ×4 at 0.8464 0.9392 0.8031; neighbours 1 Te at 1.87 Å, 2 Sm at 2.35–2.39 Å
O ×4 at 0.5793 0.9864 0.7209; neighbours 1 Te at 1.88 Å, 1 Mn at 2.19 Å, 1 Sm at 2.42 Å
O ×4 at 0.5712 0.0279 0.2467; neighbours 1 Te at 1.89 Å, 1 Mn at 2.17 Å, 1 Sm at 2.40 Å
O ×4 at 0.8944 0.0589 0.3435; neighbours 1 Te at 1.87 Å, 2 Sm at 2.39–2.41 Å
O ×4 at 0.4574 0.1467 0.4471; neighbours 2 Te at 1.91–2.13 Å, 1 Mn at 2.12 Å
O ×4 at 0.0731 0.5384 0.9717; neighbours 2 Te at 1.95–2.31 Å, 2 Sm at 2.54–2.60 Å
O ×4 at 0.7529 0.5384 0.8896; neighbours 1 Te at 1.89 Å, 2 Sm at 2.39–2.61 Å
O ×4 at 0.2851 0.5626 0.8351; neighbours 2 Te at 1.93–2.05 Å, 1 Sm at 2.46 Å
O ×4 at 0.5339 0.1743 0.0991; neighbours 1 Te at 1.84 Å, 1 Mn at 2.12 Å, 1 Sm at 3.27 Å
O ×4 at 0.2188 0.5734 0.5992; neighbours 1 Te at 1.87 Å, 2 Sm at 2.38–2.42 Å
O ×4 at 0.2815 0.4151 0.2993; neighbours 1 Te at 1.86 Å, 1 Mn at 2.14 Å, 1 Sm at 2.36 Å
O ×4 at 0.3979 0.6831 0.1116; neighbours 2 Te at 1.98–2.06 Å, 1 Mn at 2.27 Å
Volume 364.2 Å³ per formula unit, formation energy -43.88 eV per formula unit

LiCoPO4
Space group P-1 (No. 2), 14 atoms in the conventional cell
Cell: a = 4.892 Å, b = 5.097 Å, c = 7.910 Å, α = 71.73 °, β = 86.51 °, γ = 61.52 °
Li ×2 at 0.9817 0.8610 0.3863; neighbours 4 O at 1.91–2.01 Å
Co ×2 at 0.7532 0.6913 0.8080; neighbours 5 O at 1.94–2.34 Å
P ×2 at 0.6307 0.6212 0.2450; neighbours 4 O at 1.52–1.56 Å
O ×2 at 0.6034 0.8808 0.3151; neighbours 1 P at 1.54 Å, 1 Li at 1.91 Å, 1 Co at 2.00 Å
O ×2 at 0.0953 0.7031 0.6429; neighbours 1 P at 1.56 Å, 2 Li at 1.94–2.01 Å, 1 Co at 2.07 Å
O ×2 at 0.2654 0.3304 0.9424; neighbours 1 P at 1.52 Å, 2 Co at 1.94–2.34 Å
O ×2 at 0.3174 0.6206 0.2556; neighbours 1 P at 1.53 Å, 1 Li at 1.98 Å, 1 Co at 1.99 Å
Volume 81.8 Å³ per formula unit, formation energy -15.92 eV per formula unit

BaSr3Ag4
Space group Pm (No. 6), 8 atoms in the conventional cell
Cell: a = 6.408 Å, b = 4.796 Å, c = 8.352 Å, β = 90.51 °
Ba ×1 at 0.8680 0.0000 0.3193; neighbours 7 Ag at 3.41–3.48 Å, 8 Sr at 4.16–4.46 Å, 2 Ba at 4.80 Å
Sr ×1 at 0.6324 0.0000 0.8205; neighbours 7 Ag at 3.34–3.45 Å, 8 Sr at 4.15–4.80 Å, 2 Ba at 4.42–4.46 Å
Sr ×1 at 0.1334 0.5000 0.6835; neighbours 7 Ag at 3.30–3.52 Å, 8 Sr at 4.15–4.80 Å, 2 Ba at 4.22 Å
Sr ×1 at 0.3682 0.5000 0.1788; neighbours 7 Ag at 3.37–3.53 Å, 4 Ba at 4.16–4.18 Å, 6 Sr at 4.20–4.80 Å
Ag ×1 at 0.3755 0.0000 0.4704; neighbours 2 Ag at 2.91 Å, 5 Sr at 3.34–3.42 Å, 2 Ba at 3.41–3.48 Å
Ag ×1 at 0.1277 0.0000 0.9596; neighbours 2 Ag at 2.93 Å, 6 Sr at 3.33–3.45 Å, 1 Ba at 3.45 Å
Ag ×1 at 0.6148 0.5000 0.5420; neighbours 2 Ag at 2.91 Å, 5 Sr at 3.31–3.52 Å, 2 Ba at 3.45 Å
Ag ×1 at 0.8800 0.5000 0.0259; neighbours 2 Ag at 2.93 Å, 5 Sr at 3.30–3.53 Å, 2 Ba at 3.43 Å
Volume 256.7 Å³ per formula unit, formation energy -1.92 eV per formula unit

HoAu2
Space group I4/mmm (No. 139), 6 atoms in the conventional cell
Cell: a = 3.654 Å, c = 8.926 Å
Ho ×2 at 0.0000 0.0000 0.0000; neighbours 10 Au at 2.97 Å, 4 Ho at 3.65 Å
Au ×4 at 0.0000 0.0000 0.6668; neighbours 5 Ho at 2.97 Å, 5 Au at 2.98 Å
Volume 59.6 Å³ per formula unit, formation energy -2.53 eV per formula unit

* * *

# Lowest-energy products of mixtures of solids, 0 K

Sm2Te3 + 2 Li ⟶ Li2Te + 2 SmTe
Formation energies (kJ/mol): Sm2Te3 -811; Li 0; Li2Te -348; SmTe -365.
ΔE = 1×(-348) + 2×(-365) − 1×(-811) − 2×(0) = -267 ± 30 kJ/mol

Ga2Te3 + PtTe2: no products of lower energy found

2 As2Te3 + 3 Al2Te3 ⟶ 4 As + 3 Al2Te5
Formation energies (kJ/mol): As2Te3 -4; Al2Te3 -273; As 0; Al2Te5 -277.
ΔE = 4×(0) + 3×(-277) − 2×(-4) − 3×(-273) = -4 ± 90 kJ/mol

ErI3 + Lu: no products of lower energy found

FeS + 2 K ⟶ Fe + K2S
Formation energies (kJ/mol): FeS -90; K 0; Fe 0; K2S -363.
ΔE = 1×(0) + 1×(-363) − 1×(-90) − 2×(0) = -273 ± 13 kJ/mol

AuBr3 + RuBr3: no products of lower energy found

* * *

Sm2Te3 + MnTe: no products of lower energy found
ZnS + NiS: no products of lower energy found
3 CuO + 2 Sm -> 3 Cu + Sm2O3   -14.01 ± 0.16 eV

* * *

Sm2Te3 + 10 CeTe2 → Ce10Te19 + 2 SmTe2
Formation energies (kJ/mol): Sm2Te3 -811.38; CeTe2 -448.58; Ce10Te19 -4472.22; SmTe2 -420.78.
ΔE = 1×(-4472.22) + 2×(-420.78) − 1×(-811.38) − 10×(-448.58) ≈ -17 ± 100 kJ/mol

ThS2 + Fe: no products of lower energy found

Sc2O3 + BaO → BaSc2O4
Formation energies (kJ/mol): Sc2O3 -1922.5; BaO -552.8; BaSc2O4 -2510.0.
ΔE = 1×(-2510.0) − 1×(-1922.5) − 1×(-552.8) ≈ -35 ± 11 kJ/mol

AuF3 + InF3: no products of lower energy found

2 FeSe + Mo → 2 Fe + MoSe2
Formation energies (kJ/mol): FeSe -56.7; Mo 0.0; Fe 0.0; MoSe2 -221.0.
ΔE = 2×(0.0) + 1×(-221.0) − 2×(-56.7) − 1×(0.0) ≈ -108 ± 18 kJ/mol

BiI3 + EuI2: no products of lower energy found

* * *

Sm2Te3 + TiTe2: no products of lower energy found
PbCl2 + RuCl3: no products of lower energy found
BBr3 + ScBr3: no products of lower energy found
2 RuF3 + 3 Be = 2 Ru + 3 BeF2   -438 ± 5 kcal/mol
OsSe2 + Hf = Os + HfSe2   -86 ± 4 kcal/mol
Tm2O3 + Eu: no products of lower energy found

* * *

Sm2Te3 + Er2Te3: no products of lower energy found

TaBr5 + CaBr2: no products of lower energy found

* * *

# Crystal structure (±0.03 eV per atom)

### Sm2TeO6
Space group P321 (No. 150), 27 atoms in the conventional cell
Cell: a = 9.119 Å, c = 5.318 Å
Sm ×3 at 0.0000 0.6104 0.5000
Sm ×3 at 0.0000 0.2729 0.0000
Te ×2 at 0.3333 0.6667 0.9924
Te ×1 at 0.0000 0.0000 0.5000
O ×6 at 0.0661 0.8725 0.2897
O ×6 at 0.2295 0.7612 0.7822
O ×6 at 0.1370 0.5431 0.2006
Volume 127.6 Å³ per formula unit, formation energy −24.94 eV per formula unit
Same arrangement of atoms: Tm2TeO6, Dy2TeO6